## Crystal structures (calculated, ±0.05 eV/atom)

Mg2GeO4
Space group Pnma (No. 62), 28 atoms in the conventional cell
Cell: a = 10.252 Å, b = 6.002 Å, c = 4.893 Å
Mg ×4 at 0.5000 0.5000 0.5000; neighbours 6 O at 2.05–2.14 Å
Mg ×4 at 0.7243 0.2500 0.9928; neighbours 6 O at 2.04–2.23 Å
Ge ×4 at 0.4051 0.2500 0.0643; neighbours 4 O at 1.72–1.78 Å
O ×8 at 0.1648 0.9788 0.7334; neighbours 1 Ge at 1.76 Å, 3 Mg at 2.06–2.23 Å
O ×4 at 0.5597 0.2500 0.2284; neighbours 1 Ge at 1.78 Å, 3 Mg at 2.04–2.10 Å
O ×4 at 0.4082 0.2500 0.7120; neighbours 1 Ge at 1.72 Å, 3 Mg at 2.05–2.13 Å
Volume 75.3 Å³ per formula unit, formation energy -2.712 eV/atom

Ca2ZnTl
Space group Fm-3m (No. 225), 16 atoms in the conventional cell
Cell: a = 7.501 Å
Ca ×8 at 0.2500 0.2500 0.7500; neighbours 4 Zn at 3.25 Å, 4 Tl at 3.25 Å, 6 Ca at 3.75 Å
Tl ×4 at 0.0000 0.0000 0.5000; neighbours 8 Ca at 3.25 Å
Zn ×4 at 0.5000 0.0000 0.5000; neighbours 8 Ca at 3.25 Å
Volume 105.5 Å³ per formula unit, formation energy -0.369 eV/atom
Same arrangement of atoms: Yb2HgIn, LiPr2Al, BeSc2Ru